Crystal structures (calculated, ±0.03 eV/atom)

LiCuP2O6
Space group P2_1/c (No. 14), 80 atoms in the conventional cell
Cell: a = 14.225 Å, b = 5.139 Å, c = 13.788 Å, β = 103.01 °
Li ×4 at 0.9326 0.9310 0.1979; neighbours 4 O at 1.89–2.10 Å
Li ×4 at 0.3658 0.2462 0.1293; neighbours 4 O at 1.95–2.13 Å
Cu ×4 at 0.5308 0.7372 0.1560; neighbours 2 O at 1.91 Å
Cu ×4 at 0.0439 0.3264 0.0663; neighbours 2 O at 1.90–1.92 Å
P ×4 at 0.6386 0.2696 0.0029; neighbours 4 O at 1.47–1.61 Å
P ×4 at 0.1580 0.7539 0.0127; neighbours 4 O at 1.49–1.59 Å
P ×4 at 0.6564 0.2564 0.2194; neighbours 4 O at 1.47–1.59 Å
P ×4 at 0.8589 0.4070 0.2856; neighbours 4 O at 1.47–1.61 Å
O ×4 at 0.9246 0.1545 0.0690; neighbours 1 P at 1.51 Å, 1 Cu at 1.92 Å, 1 Li at 2.10 Å
O ×4 at 0.7480 0.1662 0.0208; neighbours 2 P at 1.56–1.61 Å
O ×4 at 0.6335 0.5540 0.9908; neighbours 1 P at 1.47 Å, 1 Li at 1.95 Å
O ×4 at 0.6162 0.1804 0.1060; neighbours 2 P at 1.59 Å
O ×4 at 0.4204 0.9057 0.0741; neighbours 1 P at 1.50 Å, 1 Cu at 1.92 Å, 1 Li at 2.12 Å
O ×4 at 0.1591 0.4768 0.0439; neighbours 1 P at 1.49 Å, 1 Cu at 1.90 Å
O ×4 at 0.7697 0.2421 0.2272; neighbours 2 P at 1.59 Å
O ×4 at 0.8606 0.6729 0.2464; neighbours 1 P at 1.47 Å, 1 Li at 1.89 Å
O ×4 at 0.6264 0.0487 0.2796; neighbours 1 P at 1.47 Å, 1 Li at 1.99 Å
O ×4 at 0.6300 0.5313 0.2375; neighbours 1 P at 1.50 Å, 1 Cu at 1.91 Å, 1 Li at 2.13 Å
O ×4 at 0.1652 0.9404 0.1062; neighbours 2 P at 1.59–1.61 Å
O ×4 at 0.9451 0.2366 0.2929; neighbours 1 P at 1.49 Å, 2 Li at 1.99–2.03 Å
Volume 122.8 Å³ per formula unit, formation energy -2.190 eV/atom

LiCuPO4
Space group Pna2_1 (No. 33), 28 atoms in the conventional cell
Cell: a = 9.568 Å, b = 4.889 Å, c = 6.928 Å
Li ×4 at 0.6587 0.2203 0.2889; neighbours 4 O at 1.90–1.98 Å
Cu ×4 at 0.6494 0.2327 0.7831; neighbours 4 O at 1.90–1.99 Å
P ×4 at 0.5927 0.7134 0.5368; neighbours 4 O at 1.53–1.55 Å
O ×4 at 0.5668 0.2447 0.0327; neighbours 1 P at 1.54 Å, 1 Cu at 1.90 Å, 1 Li at 1.98 Å
O ×4 at 0.6294 0.4052 0.5356; neighbours 1 P at 1.55 Å, 1 Cu at 1.92 Å, 1 Li at 1.95 Å
O ×4 at 0.6570 0.8435 0.3561; neighbours 1 P at 1.53 Å, 1 Li at 1.90 Å, 1 Cu at 1.99 Å
O ×4 at 0.6485 0.8356 0.7248; neighbours 1 P at 1.53 Å, 1 Li at 1.98 Å, 1 Cu at 1.98 Å
Volume 81.0 Å³ per formula unit, formation energy -2.105 eV/atom

LiCuP2O6
Space group P2_1/c (No. 14), 40 atoms in the conventional cell
Cell: a = 5.589 Å, b = 13.859 Å, c = 7.176 Å, β = 106.30 °
Li ×4 at 0.2212 0.4125 0.2231; neighbours 4 O at 1.85–2.01 Å
Cu ×4 at 0.5557 0.5777 0.1297; neighbours 2 O at 1.88 Å
P ×4 at 0.2225 0.8393 0.1177; neighbours 4 O at 1.47–1.61 Å
P ×4 at 0.0870 0.6342 0.1951; neighbours 4 O at 1.50–1.58 Å
O ×4 at 0.2270 0.7240 0.1450; neighbours 2 P at 1.56–1.61 Å
O ×4 at 0.8321 0.6236 0.0563; neighbours 1 P at 1.50 Å, 1 Cu at 1.88 Å, 1 Li at 2.01 Å
O ×4 at 0.5229 0.1329 0.8784; neighbours 1 P at 1.47 Å, 1 Li at 1.85 Å
O ×4 at 0.9593 0.1532 0.1009; neighbours 2 P at 1.58–1.61 Å
O ×4 at 0.2638 0.5518 0.2041; neighbours 1 P at 1.50 Å, 1 Cu at 1.89 Å, 1 Li at 1.95 Å
O ×4 at 0.0911 0.8848 0.2463; neighbours 1 P at 1.47 Å, 1 Li at 1.86 Å
Volume 133.4 Å³ per formula unit, formation energy -2.208 eV/atom

LiCuP2O6
Space group C222 (No. 21), 20 atoms in the conventional cell
Cell: a = 4.967 Å, b = 9.313 Å, c = 5.587 Å
Li ×2 at 0.5000 0.0000 0.0000; neighbours 4 O at 1.86 Å
Cu ×2 at 0.0000 0.0000 0.0000; neighbours 4 O at 2.07 Å
P ×4 at 0.2500 0.2500 0.6703; neighbours 4 O at 1.48–1.58 Å
O ×8 at 0.7171 0.1140 0.1948; neighbours 1 P at 1.48 Å, 1 Li at 1.86 Å, 1 Cu at 2.07 Å
O ×4 at 0.0000 0.2275 0.5000; neighbours 2 P at 1.58 Å
Volume 129.2 Å³ per formula unit, formation energy -2.162 eV/atom

Li2CuPO4
Space group P2_1/c (No. 14), 32 atoms in the conventional cell
Cell: a = 5.076 Å, b = 10.772 Å, c = 7.827 Å, β = 129.50 °
Li ×4 at 0.2983 0.8375 0.9938; neighbours 4 O at 1.94–2.00 Å
Li ×4 at 0.5553 0.0729 0.2569; neighbours 4 O at 1.93–1.99 Å
Cu ×4 at 0.7805 0.8292 0.4891; neighbours 4 O at 2.00–2.20 Å
P ×4 at 0.9534 0.0869 0.7559; neighbours 4 O at 1.53 Å
O ×4 at 0.9382 0.0445 0.2523; neighbours 1 P at 1.53 Å, 2 Li at 1.96–1.99 Å, 1 Cu at 2.08 Å
O ×4 at 0.3339 0.9194 0.2280; neighbours 1 P at 1.54 Å, 2 Li at 1.93 Å, 1 Cu at 2.09 Å
O ×4 at 0.7298 0.8487 0.0362; neighbours 1 P at 1.54 Å, 2 Li at 1.96–2.00 Å, 1 Cu at 2.00 Å
O ×4 at 0.1756 0.6605 0.9533; neighbours 1 P at 1.54 Å, 2 Li at 1.97–1.99 Å, 1 Cu at 2.20 Å
Volume 82.5 Å³ per formula unit, formation energy -2.260 eV/atom

LiCu4P3O12
Space group C2/c (No. 15), 80 atoms in the conventional cell
Cell: a = 11.791 Å, b = 12.066 Å, c = 7.051 Å, β = 119.66 °
Li ×4 at 0.5000 0.5235 0.7500; neighbours 4 O at 2.19–2.33 Å
Cu ×8 at 0.2201 0.1612 0.6406; neighbours 5 O at 1.91–2.31 Å
Cu ×4 at 0.5000 0.0055 0.7500; neighbours 4 O at 1.90 Å
Cu ×4 at 0.5000 0.2316 0.2500; neighbours 4 O at 1.95–2.00 Å
P ×4 at 0.5000 0.2200 0.7500; neighbours 4 O at 1.51–1.58 Å
P ×8 at 0.2259 0.1119 0.1122; neighbours 4 O at 1.52–1.58 Å
O ×8 at 0.7744 0.1832 0.2108; neighbours 1 P at 1.52 Å, 1 Cu at 1.97 Å
O ×8 at 0.3996 0.8690 0.2404; neighbours 1 P at 1.58 Å, 2 Cu at 1.90 Å
O ×8 at 0.8292 0.9963 0.3958; neighbours 1 P at 1.53 Å, 1 Cu at 1.97 Å, 1 Li at 2.33 Å
O ×8 at 0.6292 0.8924 0.8428; neighbours 1 P at 1.58 Å, 2 Cu at 1.90–2.00 Å
O ×8 at 0.3598 0.3400 0.1190; neighbours 1 P at 1.54 Å, 2 Cu at 1.95–2.31 Å, 1 Li at 2.19 Å
O ×8 at 0.5441 0.2883 0.9537; neighbours 1 P at 1.51 Å, 1 Cu at 1.93 Å
Volume 217.9 Å³ per formula unit, formation energy -1.895 eV/atom


### Li3Cu3P2O8
Space group P1 (No. 1), 16 atoms in the conventional cell
Cell: a = 5.044 Å, b = 5.236 Å, c = 6.230 Å, α = 89.13 °, β = 89.60 °, γ = 89.82 °
Li ×1 at 0.0013 0.3247 0.2485
Li ×1 at 0.5067 0.6754 0.2503
Li ×1 at 0.5114 0.6795 0.7521
Cu ×1 at 0.5102 0.1931 0.0003
Cu ×1 at 0.0027 0.7977 0.5063
Cu ×1 at 0.9913 0.3383 0.7405
P ×1 at 0.0067 0.8229 0.0078
P ×1 at 0.4968 0.1743 0.4929
O ×1 at 0.0907 0.1044 0.0151
O ×1 at 0.7035 0.7996 0.0005
O ×1 at 0.1160 0.6774 0.2061
O ×1 at 0.6152 0.3172 0.2960
O ×1 at 0.1935 0.1832 0.4833
O ×1 at 0.5914 0.8947 0.4983
O ×1 at 0.5875 0.3165 0.6958
O ×1 at 0.1325 0.7010 0.8062
Volume 164.5 Å³ per formula unit, formation energy -2.055 eV/atom

---

### Li2CuPO4
Space group C2/m (No. 12), 32 atoms in the conventional cell
Cell: a = 7.230 Å, b = 7.600 Å, c = 6.127 Å, β = 90.26 °
Li ×4 at 0.6821 0.0000 0.7481
Li ×4 at 0.5000 0.6790 0.5000
Cu ×4 at 0.5000 0.6843 0.0000
P ×4 at 0.6739 0.0000 0.2596
O ×4 at 0.7832 0.0000 0.0440
O ×4 at 0.8045 0.0000 0.4579
O ×8 at 0.5453 0.1616 0.2671
Volume 84.2 Å³ per formula unit, formation energy -2.243 eV/atom

---

### Li2CuP3O9
Space group P2_12_12_1 (No. 19), 60 atoms in the conventional cell
Cell: a = 8.183 Å, b = 8.799 Å, c = 9.726 Å
Li ×4 at 0.2490 0.1985 0.7874
Li ×4 at 0.6509 0.0694 0.3539
Cu ×4 at 0.8861 0.1468 0.6034
P ×4 at 0.4299 0.2362 0.0889
P ×4 at 0.2578 0.0530 0.5430
P ×4 at 0.9349 0.0469 0.1421
O ×4 at 0.9920 0.1874 0.0497
O ×4 at 0.1343 0.1530 0.6107
O ×4 at 0.8310 0.1542 0.8317
O ×4 at 0.3444 0.0954 0.4156
O ×4 at 0.5730 0.1638 0.1555
O ×4 at 0.3165 0.1112 0.0146
O ×4 at 0.8722 0.1120 0.2721
O ×4 at 0.6651 0.0601 0.5591
O ×4 at 0.3869 0.0262 0.6675
Volume 175.1 Å³ per formula unit, formation energy -2.281 eV/atom

---

### Li3CuP2O8
Space group P2_1 (No. 4), 56 atoms in the conventional cell
Cell: a = 7.749 Å, b = 10.038 Å, c = 8.384 Å, β = 105.40 °
Li ×2 at 0.1066 0.6788 0.3861
Li ×2 at 0.1569 0.1516 0.4390
Li ×2 at 0.3342 0.8417 0.6255
Li ×2 at 0.7120 0.2970 0.0117
Li ×2 at 0.1495 0.3338 0.9252
Li ×2 at 0.0296 0.5584 0.0219
Cu ×2 at 0.6133 0.6376 0.8696
Cu ×2 at 0.3720 0.3709 0.6124
P ×2 at 0.2341 0.9181 0.2585
P ×2 at 0.3152 0.0833 0.8285
P ×2 at 0.2147 0.5853 0.7438
P ×2 at 0.7379 0.9202 0.6980
O ×2 at 0.3168 0.9344 0.8179
O ×2 at 0.8253 0.8528 0.5663
O ×2 at 0.4126 0.8629 0.2287
O ×2 at 0.2641 0.3351 0.1563
O ×2 at 0.8180 0.0547 0.7474
O ×2 at 0.3931 0.6524 0.7203
O ×2 at 0.1595 0.6409 0.8893
O ×2 at 0.2647 0.0713 0.2831
O ×2 at 0.8104 0.6295 0.0584
O ×2 at 0.7264 0.6576 0.3313
O ×2 at 0.5118 0.6413 0.0436
O ×2 at 0.8100 0.3559 0.5941
O ×2 at 0.7482 0.9331 0.2297
O ×2 at 0.0930 0.8895 0.0969
O ×2 at 0.9184 0.1146 0.4189
O ×2 at 0.5458 0.9202 0.5694
Volume 157.2 Å³ per formula unit, formation energy -2.209 eV/atom

---

### LiCu4P3O12
Space group P2_1/c (No. 14), 80 atoms in the conventional cell
Cell: a = 6.285 Å, b = 15.544 Å, c = 11.079 Å, β = 119.80 °
Li ×4 at 0.8540 0.5779 0.7127
Cu ×4 at 0.4460 0.9024 0.4555
Cu ×4 at 0.0314 0.8596 0.0148
Cu ×4 at 0.4568 0.6697 0.2458
Cu ×4 at 0.0218 0.2919 0.7641
P ×4 at 0.8091 0.9683 0.7832
P ×4 at 0.9557 0.6667 0.9561
P ×4 at 0.5162 0.7145 0.5446
O ×4 at 0.5959 0.9892 0.6382
O ×4 at 0.9290 0.7593 0.8908
O ×4 at 0.5208 0.8107 0.5919
O ×4 at 0.0696 0.9491 0.1404
O ×4 at 0.3971 0.7151 0.3867
O ×4 at 0.8890 0.3163 0.8845
O ×4 at 0.0107 0.9150 0.7802
O ×4 at 0.2921 0.0866 0.1383
O ×4 at 0.0893 0.6091 0.9039
O ×4 at 0.2903 0.3687 0.0811
O ×4 at 0.7900 0.6891 0.6181
O ×4 at 0.6180 0.3412 0.4028
Volume 234.8 Å³ per formula unit, formation energy -1.880 eV/atom

---

### LiCuPO4
Space group Pc (No. 7), 14 atoms in the conventional cell
Cell: a = 4.872 Å, b = 4.763 Å, c = 8.494 Å, β = 124.87 °
Li ×2 at 0.7409 0.3213 0.7476
Cu ×2 at 0.2363 0.3000 0.2534
P ×2 at 0.0080 0.1835 0.5001
O ×2 at 0.9824 0.8614 0.5042
O ×2 at 0.0534 0.6918 0.1800
O ×2 at 0.3141 0.7299 0.0003
O ×2 at 0.6934 0.2899 0.3133
Volume 80.9 Å³ per formula unit, formation energy -2.108 eV/atom

---

### Li2CuP4O12
Space group P2_1/c (No. 14), 76 atoms in the conventional cell
Cell: a = 7.184 Å, b = 10.503 Å, c = 12.312 Å, β = 96.36 °
Li ×4 at 0.3995 0.8295 0.1699
Li ×4 at 0.3729 0.0475 0.3420
Cu ×4 at 0.9980 0.7631 0.6806
P ×4 at 0.1081 0.2649 0.0778
P ×4 at 0.3497 0.5863 0.3213
P ×4 at 0.5036 0.2899 0.0348
P ×4 at 0.9546 0.9811 0.8348
O ×4 at 0.3273 0.2801 0.1043
O ×4 at 0.3993 0.6534 0.4371
O ×4 at 0.5022 0.4988 0.2979
O ×4 at 0.3797 0.8948 0.4180
O ×4 at 0.5575 0.7847 0.5847
O ×4 at 0.7115 0.3174 0.7631
O ×4 at 0.8250 0.4985 0.6521
O ×4 at 0.9750 0.6889 0.8246
O ×4 at 0.0405 0.3181 0.9696
O ×4 at 0.8748 0.1074 0.8589
O ×4 at 0.9154 0.8878 0.9303
O ×4 at 0.8864 0.9206 0.7275
Volume 230.8 Å³ per formula unit, formation energy -2.345 eV/atom

---

### LiCu2PO4
Space group P2_1 (No. 4), 16 atoms in the conventional cell
Cell: a = 5.321 Å, b = 5.039 Å, c = 6.280 Å, β = 93.18 °
Li ×2 at 0.8273 0.0034 0.9993
Cu ×2 at 0.7089 0.4941 0.2563
Cu ×2 at 0.1339 0.4674 0.4880
P ×2 at 0.3377 0.0032 0.2353
O ×2 at 0.6132 0.9151 0.2292
O ×2 at 0.3198 0.3075 0.2405
O ×2 at 0.1826 0.8947 0.0388
O ×2 at 0.7770 0.3860 0.5640
Volume 84.1 Å³ per formula unit, formation energy -1.838 eV/atom